Crystal structure (calculated, machine-learned potential, ±0.03 eV per atom)

### NaEuSnNbO6
Space group F-43m (No. 216), 40 atoms in the conventional cell
Cell: a = 7.968 Å
Na ×4 at 0.0000 0.0000 0.5000
Eu ×4 at 0.5000 0.0000 0.5000
Nb ×4 at 0.7500 0.2500 0.2500
Sn ×4 at 0.2500 0.2500 0.2500
O ×24 at 0.9963 0.7500 0.7500
Volume 126.4 Å³ per formula unit, formation energy -26.34 eV per formula unit